## Polymorphs of Mg14ZnSnO16 (calculated, ±5 kcal/mol)

a) Pm, 311.6 Å³ per formula unit, relative energy 0.8 kcal/mol; a = 4.332 Å, b = 8.479 Å, c = 8.484 Å, β = 90.3 °
   Mg: 6 O at 1.96–2.29 Å
   Zn: 6 O at 2.11–2.17 Å
   Sn: 6 O at 1.96–2.38 Å
   O: 4 to 6 Mg at 1.96–2.29 Å, 0 to 2 Zn at 2.11–2.17 Å, 0 to 2 Sn at 1.96–2.38 Å

b) P1, 312.2 Å³ per formula unit, relative energy 0.0 kcal/mol; a = 4.334 Å, b = 8.468 Å, c = 8.505 Å, α = 90.0 °, β = 89.9 °, γ = 89.9 °
   Mg: 6 O at 1.96–2.24 Å
   Zn: 6 O at 1.96–2.20 Å
   Sn: 6 O at 1.96–2.37 Å
   O: 4 to 6 Mg at 1.96–2.24 Å, 0 to 2 Zn at 1.96–2.20 Å, 0 to 2 Sn at 1.96–2.37 Å

---

## Polymorphs of ZnSnO2 (±3 kJ/mol)

a) P-1, 56.0 Å³ per formula unit, relative energy 30.2 kJ/mol; a = 3.237 Å, b = 8.208 Å, c = 8.506 Å, α = 90.6 °, β = 97.9 °, γ = 90.3 °
   Zn (0.745, 0.121, 0.919): 6 O at 2.08–2.15 Å
   Zn (0.205, 0.375, 0.101): 5 O at 1.97–2.22 Å
   Sn (0.379, 0.873, 0.675): 3 O at 2.13–2.19 Å
   Sn (0.204, 0.363, 0.684): 4 O at 2.20–2.31 Å
   O (0.812, 0.896, 0.243): 2 Zn at 2.12 Å, 2 Sn at 2.13–2.23 Å
   O (0.236, 0.631, 0.761): 2 Zn at 1.97–2.02 Å, 2 Sn at 2.19–2.28 Å
   O (0.696, 0.869, 0.914): 4 Zn at 2.03–2.15 Å, 1 Sn at 2.15 Å
   O (0.794, 0.373, 0.870): 3 Zn at 2.09–2.22 Å, 2 Sn at 2.20–2.31 Å

b) P-1, 60.5 Å³ per formula unit, relative energy 0.0 kJ/mol; a = 3.366 Å, b = 8.149 Å, c = 9.135 Å, α = 89.6 °, β = 79.5 °, γ = 79.2 °
   Zn (0.605, 0.477, 0.308): 4 O at 1.97–2.02 Å
   Zn (0.114, 0.721, 0.088): 4 O at 1.93–2.01 Å
   Sn (0.118, 0.196, 0.557): 3 O at 2.11–2.17 Å
   Sn (0.332, 0.136, 0.168): 4 O at 2.10–2.45 Å
   O (0.400, 0.677, 0.524): 1 Zn at 1.97 Å, 2 Sn at 2.11 Å
   O (0.432, 0.149, 0.935): 2 Zn at 1.99 Å, 2 Sn at 2.10–2.45 Å
   O (0.937, 0.395, 0.725): 3 Zn at 1.93–2.00 Å, 1 Sn at 2.17 Å
   O (0.761, 0.310, 0.135): 2 Zn at 2.01 Å, 2 Sn at 2.19–2.23 Å

c) P-1, 63.0 Å³ per formula unit, relative energy 54.7 kJ/mol; a = 3.112 Å, b = 8.442 Å, c = 10.473 Å, α = 111.4 °, β = 93.2 °, γ = 98.0 °
   Zn (0.932, 0.152, 0.813): 4 O at 1.93–2.13 Å
   Zn (0.437, 0.502, 0.126): 3 O at 1.97–2.04 Å
   Sn (0.191, 0.846, 0.868): 6 O at 1.95–2.17 Å
   Sn (0.599, 0.810, 0.469): 2 O at 2.19–2.88 Å
   O (0.306, 0.102, 0.237): 1 Zn at 2.03 Å, 3 Sn at 2.04–2.88 Å
   O (0.086, 0.596, 0.812): 1 Sn at 1.95 Å, 2 Zn at 1.97 Å
   O (0.724, 0.878, 0.018): 1 Zn at 2.13 Å, 3 Sn at 2.14–2.17 Å
   O (0.457, 0.242, 0.753): 3 Zn at 1.93–2.04 Å, 1 Sn at 2.19 Å

d) C2/m, 63.3 Å³ per formula unit, relative energy 15.3 kJ/mol; a = 15.645 Å, b = 3.337 Å, c = 9.746 Å, β = 96.1 °
   Zn (0.319, 0.000, 0.566): 4 O at 1.91–2.17 Å
   Zn (0.328, 0.500, 0.271): 4 O at 1.94–2.07 Å
   Sn (0.494, 0.000, 0.709): 3 O at 2.03–2.14 Å
   Sn (0.344, 0.500, 0.910): 3 O at 2.07–2.19 Å
   O (0.538, 0.500, 0.168): 3 Sn at 2.07–2.14 Å
   O (0.620, 0.000, 0.781): 2 Zn at 1.94 Å, 1 Sn at 2.03 Å
   O (0.679, 0.500, 0.529): 4 Zn at 1.91–2.17 Å
   O (0.304, 0.000, 0.773): 2 Zn at 2.06 Å, 2 Sn at 2.19 Å

---

## Polymorphs of Mg6ZnSnO8 (±10 kJ/mol)

1) Pmm2, 170.7 Å³ per formula unit, relative energy 0.0 kJ/mol
   Mg: 5 O at 1.97–2.18 Å
   Zn: 5 O at 2.03–2.13 Å
   Sn: 6 O at 2.08–2.89 Å
   O: 2 to 5 Mg at 1.97–2.18 Å, 0 to 2 Zn at 2.03–2.13 Å, 0 to 2 Sn at 2.08–2.89 Å
2) Pmm2, 172.1 Å³ per formula unit, relative energy 1.8 kJ/mol
   Mg: 5 O at 2.01–2.19 Å
   Zn: 5 O at 1.98–2.15 Å
   Sn: 6 O at 2.09–2.93 Å
   O: 0 to 2 Zn at 1.98–2.15 Å, 3 to 5 Mg at 2.01–2.19 Å, 0 to 2 Sn at 2.09–2.93 Å

---

## Polymorphs of Zn2Sn3O8 (±8 kJ/mol)

a) C2/m, 158.2 Å³ per formula unit, relative energy 28.9 kJ/mol
   Zn: 5 O at 1.96–2.21 Å
   Sn: 6 O at 2.03–2.07 Å
   Sn: 6 O at 2.01–2.10 Å
   O: 1 Zn at 1.96 Å, 2 Sn at 2.01 Å
   O: 3 Sn at 2.03–2.08 Å
   O: 2 Sn at 2.07–2.10 Å, 2 Zn at 2.08–2.21 Å

b) P6_3mc, 155.0 Å³ per formula unit, relative energy 0.0 kJ/mol
   Zn: 6 O at 2.03–2.25 Å
   Zn: 4 O at 2.00–2.05 Å
   Sn: 6 O at 2.03–2.12 Å
   O: 2 Sn at 2.03 Å, 1 Zn at 2.03 Å
   O: 2 Zn at 2.00–2.25 Å, 2 Sn at 2.08 Å
   O: 3 Sn at 2.06 Å
   O: 1 Zn at 2.05 Å, 3 Sn at 2.12 Å

---

## Polymorphs of ZnSn2O5 (±1.2 kcal/mol)

1) Cmcm, 102.6 Å³ per formula unit, relative energy 0.0 kcal/mol
   Zn: 6 O at 1.95–2.33 Å
   Sn: 6 O at 1.98–2.18 Å
   O: 2 Sn at 2.08 Å, 2 Zn at 2.18 Å
   O: 3 Sn at 2.03–2.18 Å, 1 Zn at 2.33 Å
   O: 1 Zn at 1.95 Å, 2 Sn at 1.98–2.04 Å

2) P-1, 105.2 Å³ per formula unit, relative energy 21.0 kcal/mol
   Zn: 5 O at 1.98–2.14 Å
   Sn: 5 O at 1.92–2.26 Å
   Sn: 6 O at 2.02–2.22 Å
   O: 2 Sn at 1.97–2.02 Å, 1 Zn at 2.06 Å
   O: 3 Sn at 1.97–2.26 Å
   O: 3 Sn at 2.04–2.22 Å, 1 Zn at 2.14 Å
   O: 2 Sn at 2.02 Å, 1 Zn at 2.06 Å
   O: 1 Sn at 1.92 Å, 2 Zn at 1.98–2.06 Å

---

## JZnSn, J = Sm, Tb, Dy, Ho, Er, Tm and Lu, space group P6_3/mmc (No. 194) (±5 kJ/mol per atom)

compound  a (Å)  c (Å)   volume per formula unit (Å³)  J–Zn distance (Å)  formation energy (kJ/mol)
SmZnSn    4.476  16.184  70.2                          2.99               -215
TbZnSn    4.447  15.842  67.8                          2.95               -205
DyZnSn    4.433  15.853  67.5                          2.94               -202
HoZnSn    4.423  15.791  66.9                          2.93               -200
ErZnSn    4.411  15.733  66.3                          2.91               -195
TmZnSn    4.408  15.685  66.0                          2.90               -188
LuZnSn    4.397  15.442  64.6                          2.89               -167